TlInCl3 polymorphs (computed, ±7 meV/atom)

a) P-1, 149.9 Å³ per formula unit, energy above the lowest 0 meV/atom; a = 6.933 Å, b = 7.209 Å, c = 7.719 Å, α = 66.0 °, β = 64.7 °, γ = 63.0 °
   Tl (0.741, 0.753, 0.724): 6 Cl at 3.13–3.45 Å
   In (0.000, 0.000, 0.000): 6 Cl at 3.08–3.09 Å
   In (0.500, 0.500, 0.500): 6 Cl at 2.50 Å
   Cl (0.613, 0.320, 0.813): 2 In at 2.51–3.09 Å, 2 Tl at 3.35 Å
   Cl (0.761, 0.175, 0.370): 2 In at 2.51–3.08 Å, 2 Tl at 3.17–3.45 Å
   Cl (0.186, 0.347, 0.661): 2 In at 2.50–3.08 Å, 2 Tl at 3.13–3.16 Å
b) P-1, 149.2 Å³ per formula unit, energy above the lowest 0 meV/atom; a = 6.967 Å, b = 7.142 Å, c = 7.836 Å, α = 65.8 °, β = 64.8 °, γ = 61.1 °
   Tl (0.719, 0.735, 0.779): 6 Cl at 3.12–3.50 Å
   In (0.500, 0.500, 0.500): 6 Cl at 3.07–3.11 Å
   In (0.000, 0.000, 0.000): 6 Cl at 2.50 Å
   Cl (0.225, 0.192, 0.692): 2 In at 2.51–3.11 Å, 2 Tl at 3.38–3.50 Å
   Cl (0.823, 0.327, 0.137): 2 In at 2.51–3.07 Å, 2 Tl at 3.15–3.31 Å
   Cl (0.684, 0.163, 0.847): 2 In at 2.50–3.07 Å, 2 Tl at 3.12–3.19 Å
c) Cm, 150.1 Å³ per formula unit, energy above the lowest 114 meV/atom; a = 7.582 Å, b = 7.451 Å, c = 5.319 Å, β = 92.3 °
   Tl (0.446, 0.500, 0.054): 3 Cl at 3.19–3.22 Å
   In (0.008, 0.500, 0.481): 6 Cl at 2.63–2.70 Å
   Cl (0.767, 0.245, 0.464): 2 In at 2.63–2.69 Å, 1 Tl at 3.19 Å
   Cl (0.023, 0.500, 0.975): 2 In at 2.63–2.70 Å, 1 Tl at 3.22 Å

---

Relaxed crystal structure (±5 kJ/mol per atom)

SrTl2In
Space group Imm2 (No. 44), 8 atoms in the conventional cell
Cell: a = 4.773 Å, b = 4.776 Å, c = 9.956 Å
Sr ×2; neighbours 8 Tl at 3.38–3.45 Å, 4 In at 3.45 Å, 4 Sr at 4.77 Å
Tl ×2; neighbours 4 In at 3.38 Å, 4 Tl at 3.44 Å, 4 Sr at 3.45 Å
Tl ×2; neighbours 4 Sr at 3.38 Å, 4 In at 3.44–3.46 Å, 4 Tl at 3.44 Å
In ×2; neighbours 8 Tl at 3.38–3.46 Å, 4 Sr at 3.45 Å
Volume 113.5 Å³ per formula unit, formation energy -120 kJ/mol

---

Isostructural L2TlIn, L = La, Pr, Nd, Sm, Eu, Ho, Er and Lu, Fm-3m (No. 225) (±0.05 eV/atom)

| compound | a (Å) | volume per formula unit (Å³) | energy of formation (eV/atom) |
| --- | --- | --- | --- |
| La2TlIn | 7.846 | 120.8 | -0.593 |
| Pr2TlIn | 7.695 | 113.9 | -0.594 |
| Nd2TlIn | 7.655 | 112.2 | -0.591 |
| Sm2TlIn | 7.609 | 110.1 | -0.586 |
| Eu2TlIn | 7.902 | 123.3 | -0.556 |
| Ho2TlIn | 7.444 | 103.1 | -0.539 |
| Er2TlIn | 7.423 | 102.2 | -0.517 |
| Lu2TlIn | 7.345 | 99.1 | -0.456 |

---

Isostructural K2TlInL6, L = F, Cl and I, Fm-3m (No. 225) (±0.03 eV per atom)

| compound | a (Å) | volume per formula unit (Å³) | L–In distance (Å) | energy of formation (eV per formula unit) |
| --- | --- | --- | --- | --- |
| K2TlInF6 | 9.245 | 197.5 | 2.05 | -26.08 |
| K2TlInCl6 | 10.878 | 321.8 | 2.49 | -16.06 |
| K2TlInI6 | 12.160 | 449.5 | 2.87 | -9.35 |

---

K3TlF6 polymorphs (±6 kJ/mol)

A) P-1, 171.6 Å³ per formula unit, energy above the lowest 0.0 kJ/mol; a = 12.377 Å, b = 12.389 Å, c = 12.409 Å, α = 119.2 °, β = 118.3 °, γ = 91.8 °
   K: 6 to 9 F at 2.47–3.41 Å
   Tl: 6 F at 2.11–2.18 Å
   F: 1 Tl at 2.11–2.18 Å, 3 to 5 K at 2.47–3.41 Å
B) Pn-3, 183.6 Å³ per formula unit, energy above the lowest 22.2 kJ/mol; a = 9.023 Å
   K: 6 to 12 F at 2.54–3.34 Å
   Tl: 6 F at 2.14 Å
   F: 1 Tl at 2.14 Å, 4 K at 2.54–3.34 Å
C) Fm-3m, 191.2 Å³ per formula unit, energy above the lowest 73.3 kJ/mol; a = 9.145 Å
   K: 6 to 12 F at 2.45–3.24 Å
   Tl: 6 F at 2.13 Å
   F: 1 Tl at 2.13 Å, 5 K at 2.45–3.24 Å

---

Isostructural K3TlX6, X = F, Cl and Br, Fm-3m (No. 225) (±0.03 eV/atom)

| compound | a (Å) | X–Tl distance (Å) | energy of formation (eV/atom) |
| --- | --- | --- | --- |
| K3TlF6 | 9.145 | 2.13 | -2.553 |
| K3TlCl6 | 10.823 | 2.54 | -1.634 |
| K3TlBr6 | 11.398 | 2.69 | -1.325 |